Relaxed crystal structure (calculated, ±0.03 eV per atom)

### LiCu2PO4
Space group P1 (No. 1), 32 atoms in the conventional cell
Cell: a = 5.336 Å, b = 6.249 Å, c = 10.148 Å, α = 88.26 °, β = 89.00 °, γ = 88.24 °
Li ×1 at 0.1588 0.9946 0.7548
Li ×1 at 0.3272 0.2495 0.5070
Li ×1 at 0.3267 0.2512 0.9941
Li ×1 at 0.6727 0.2478 0.7510
Cu ×1 at 0.2265 0.0068 0.2584
Cu ×1 at 0.6580 0.2258 0.2404
Cu ×1 at 0.7878 0.5133 0.0057
Cu ×1 at 0.7937 0.5116 0.5020
Cu ×1 at 0.6476 0.7879 0.2722
Cu ×1 at 0.6501 0.7284 0.7758
Cu ×1 at 0.3576 0.7483 0.4946
Cu ×1 at 0.3591 0.7332 0.9956
P ×1 at 0.8412 0.0087 0.9939
P ×1 at 0.8400 0.0119 0.5120
P ×1 at 0.1714 0.4864 0.7453
P ×1 at 0.1589 0.4933 0.2472
O ×1 at 0.8517 0.0065 0.3601
O ×1 at 0.1072 0.0149 0.5647
O ×1 at 0.8296 0.0002 0.8430
O ×1 at 0.1133 0.0145 0.0387
O ×1 at 0.6840 0.2091 0.5572
O ×1 at 0.6863 0.2088 0.0385
O ×1 at 0.3204 0.2894 0.8001
O ×1 at 0.2994 0.2992 0.3135
O ×1 at 0.1808 0.4825 0.0968
O ×1 at 0.8844 0.4972 0.2941
O ×1 at 0.1854 0.4925 0.5938
O ×1 at 0.8973 0.4716 0.7932
O ×1 at 0.2862 0.6960 0.2936
O ×1 at 0.2778 0.6972 0.7956
O ×1 at 0.7058 0.8103 0.5659
O ×1 at 0.7129 0.8116 0.0587
Volume 84.5 Å³ per formula unit, formation energy -14.69 eV per formula unit